Crystal structures (computed, ±3 kJ/mol per atom)

### SiO2
Space group Cmcm (No. 63), 192 atoms in the conventional cell
Cell: a = 20.512 Å, b = 9.711 Å, c = 19.706 Å
Si ×16 at 0.7667 0.7735 0.1073
Si ×16 at 0.8202 0.9628 0.8285
Si ×16 at 0.5768 0.5994 0.0611
Si ×16 at 0.8474 0.6542 0.5083
O ×16 at 0.7086 0.3845 0.1617
O ×8 at 0.5000 0.4122 0.9269
O ×16 at 0.7837 0.6525 0.5562
O ×16 at 0.9043 0.7447 0.9581
O ×16 at 0.6719 0.2170 0.4353
O ×16 at 0.7324 0.3518 0.6460
O ×8 at 0.8359 0.0616 0.2500
O ×16 at 0.8868 0.9460 0.8706
O ×8 at 0.8739 0.5000 0.0000
O ×8 at 0.5993 0.5000 0.5000
Volume 61.3 Å³ per formula unit, formation energy -913 kJ/mol

### SiO2
Space group P-4 (No. 81), 51 atoms in the conventional cell
Cell: a = 13.005 Å, c = 4.954 Å
Si ×4 at 0.2149 0.0497 0.2318
Si ×4 at 0.8330 0.2900 0.2667
Si ×4 at 0.6535 0.1484 0.2564
Si ×4 at 0.5194 0.1152 0.7766
Si ×1 at 0.0000 0.0000 0.0000
O ×4 at 0.0930 0.0376 0.1900
O ×4 at 0.2606 0.1384 0.0398
O ×4 at 0.2372 0.0822 0.5397
O ×4 at 0.2701 0.9423 0.1616
O ×4 at 0.7199 0.2479 0.3366
O ×4 at 0.8310 0.4126 0.3023
O ×4 at 0.5767 0.1776 0.0131
O ×4 at 0.5900 0.1090 0.5128
O ×2 at 0.5000 0.0000 0.8866
Volume 49.3 Å³ per formula unit, formation energy -916 kJ/mol

Crystal structures (±0.03 eV/atom)

SiO2
Space group P6_3/mmc (No. 194), 108 atoms in the conventional cell
Cell: a = 18.007 Å, c = 7.547 Å
Si ×24 at 0.0936 0.3557 0.0465; neighbours 4 O at 1.61 Å
Si ×12 at 0.4920 0.1599 0.2500; neighbours 4 O at 1.59–1.61 Å
O ×12 at 0.0000 0.2769 0.0000; neighbours 2 Si at 1.61 Å
O ×24 at 0.1140 0.4369 0.9247; neighbours 2 Si at 1.61 Å
O ×12 at 0.1627 0.3255 0.0103; neighbours 2 Si at 1.61 Å
O ×12 at 0.0978 0.3838 0.2500; neighbours 2 Si at 1.61 Å
O ×6 at 0.5195 0.2597 0.2500; neighbours 2 Si at 1.61 Å
O ×6 at 0.5755 0.1509 0.2500; neighbours 2 Si at 1.59 Å
Volume 58.9 Å³ per formula unit, formation energy -3.150 eV/atom

---

SiO2
Space group C2 (No. 5), 24 atoms in the conventional cell
Cell: a = 6.808 Å, b = 7.591 Å, c = 6.734 Å, β = 103.00 °
Si ×4 at 0.3150 0.8703 0.0696; neighbours 4 O at 1.61–1.62 Å
Si ×4 at 0.9950 0.0018 0.2635; neighbours 4 O at 1.59–1.62 Å
O ×4 at 0.2219 0.9842 0.2292; neighbours 2 Si at 1.62 Å
O ×2 at 0.5000 0.9680 0.0000; neighbours 2 Si at 1.62 Å
O ×4 at 0.3591 0.3463 0.1369; neighbours 2 Si at 1.62 Å
O ×4 at 0.6043 0.6867 0.8240; neighbours 2 Si at 1.61 Å
O ×2 at 0.5000 0.4854 0.5000; neighbours 2 Si at 1.59 Å
Volume 42.4 Å³ per formula unit, formation energy -3.113 eV/atom

---

SiO2
Space group P4/nbm (No. 125), 48 atoms in the conventional cell, origin choice 2
Cell: a = 11.613 Å, c = 4.308 Å
Si ×16 at 0.9879 0.8317 0.2757; neighbours 4 O at 1.61–1.63 Å
O ×8 at 0.0728 0.5728 0.8702; neighbours 2 Si at 1.61 Å
O ×8 at 0.1087 0.3913 0.5000; neighbours 2 Si at 1.63 Å
O ×8 at 0.4369 0.2500 0.0000; neighbours 2 Si at 1.63 Å
O ×8 at 0.7500 0.0623 0.5000; neighbours 2 Si at 1.61 Å
Volume 36.3 Å³ per formula unit, formation energy -3.034 eV/atom

---

SiO2
Space group Pma2 (No. 28), 72 atoms in the conventional cell
Cell: a = 16.708 Å, b = 13.933 Å, c = 4.998 Å
Si ×4 at 0.5539 0.2561 0.9889; neighbours 4 O at 1.60–1.62 Å
Si ×4 at 0.5545 0.7561 0.4896; neighbours 4 O at 1.60 Å
Si ×4 at 0.6574 0.0669 0.0025; neighbours 4 O at 1.60 Å
Si ×4 at 0.6575 0.5667 0.5038; neighbours 4 O at 1.60 Å
Si ×4 at 0.5907 0.9687 0.5061; neighbours 4 O at 1.60 Å
Si ×4 at 0.5906 0.4687 0.0079; neighbours 4 O at 1.60 Å
O ×4 at 0.6166 0.1706 0.0272; neighbours 2 Si at 1.60 Å
O ×4 at 0.6178 0.6711 0.5253; neighbours 2 Si at 1.60 Å
O ×4 at 0.5209 0.2578 0.6864; neighbours 2 Si at 1.61 Å
O ×4 at 0.0213 0.2419 0.1883; neighbours 2 Si at 1.60 Å
O ×4 at 0.5997 0.3550 0.0521; neighbours 2 Si at 1.61 Å
O ×4 at 0.5997 0.8553 0.5540; neighbours 2 Si at 1.61 Å
O ×4 at 0.6132 0.9933 0.2015; neighbours 2 Si at 1.60 Å
O ×4 at 0.8502 0.0260 0.7023; neighbours 2 Si at 1.60 Å
O ×4 at 0.6123 0.4943 0.7034; neighbours 2 Si at 1.60 Å
O ×4 at 0.8502 0.5255 0.2048; neighbours 2 Si at 1.60 Å
O ×2 at 0.7500 0.0763 0.0797; neighbours 2 Si at 1.60 Å
O ×2 at 0.7500 0.5750 0.5830; neighbours 2 Si at 1.60 Å
O ×2 at 0.5000 0.0000 0.5690; neighbours 2 Si at 1.61 Å
O ×2 at 0.5000 0.5000 0.0737; neighbours 2 Si at 1.61 Å
Volume 48.5 Å³ per formula unit, formation energy -3.165 eV/atom